Relaxed crystal structures (calculated, ±1.2 kcal/mol per atom)

MgAu2
Space group Immm (No. 71), 6 atoms in the conventional cell
Cell: a = 3.325 Å, b = 3.451 Å, c = 8.851 Å
Mg ×2 at 0.5000 0.0000 0.0000
Au ×4 at 0.5000 0.0000 0.6611
Volume 50.8 Å³ per formula unit, formation energy -28 kcal/mol

MgAu3
Space group Pm-3m (No. 221), 4 atoms in the conventional cell
Cell: a = 4.055 Å
Mg ×1 at 0.0000 0.0000 0.0000
Au ×3 at 0.5000 0.5000 0.0000
Volume 66.7 Å³ per formula unit, formation energy -32 kcal/mol

Mg5Au
Space group R32 (No. 155), 18 atoms in the conventional cell
Cell: a = 5.305 Å, c = 14.682 Å
Mg ×9 at 0.6815 0.0148 0.1667
Mg ×6 at 0.3333 0.6667 0.3305
Au ×3 at 0.0000 0.0000 0.0000
Volume 119.3 Å³ per formula unit, formation energy -22 kcal/mol